Crystal structures of Mg6CrBi (calculated, from a machine-learned potential, ±1.2 kcal/mol)

A) Amm2, 177.0 Å³ per formula unit, energy above the lowest 0.0 kcal/mol; a = 5.092 Å, b = 6.365 Å, c = 10.921 Å
   Mg (0.000, 0.239, 0.079): 2 Cr at 3.03–3.29 Å, 8 Mg at 3.04–3.32 Å, 2 Bi at 3.19 Å
   Mg (0.000, 0.500, 0.835): 10 Mg at 3.12–3.18 Å, 2 Cr at 3.18 Å
   Mg (0.500, 0.245, 0.914): 2 Cr at 3.10 Å, 2 Bi at 3.10–3.22 Å, 8 Mg at 3.12–3.24 Å
   Mg (0.500, 0.500, 0.670): 10 Mg at 3.12–3.20 Å, 2 Bi at 3.18 Å
   Cr (0.000, 0.500, 0.339): 10 Mg at 3.03–3.29 Å, 2 Bi at 3.15 Å
   Bi (0.500, 0.500, 0.169): 10 Mg at 3.10–3.22 Å, 2 Cr at 3.15 Å

B) Amm2, 177.4 Å³ per formula unit, energy above the lowest 0.5 kcal/mol; a = 5.128 Å, b = 6.323 Å, c = 10.940 Å
   Mg (0.500, 0.747, 0.916): 8 Mg at 3.12–3.20 Å, 2 Cr at 3.15–3.17 Å, 2 Bi at 3.15–3.17 Å
   Mg (0.000, 0.763, 0.083): 8 Mg at 2.99–3.33 Å, 2 Cr at 3.11 Å, 2 Bi at 3.20 Å
   Mg (0.000, 0.500, 0.829): 10 Mg at 3.09–3.23 Å, 2 Cr at 3.13 Å
   Mg (0.000, 0.500, 0.340): 10 Mg at 3.05–3.27 Å, 2 Bi at 3.18 Å
   Cr (0.500, 0.500, 0.666): 10 Mg at 3.11–3.17 Å, 2 Bi at 3.16 Å
   Bi (0.500, 0.500, 0.168): 10 Mg at 3.15–3.20 Å, 2 Cr at 3.16 Å

* * *

Crystal structures of Mg6CrBiO8 (±2 kcal/mol)

1) P4/mmm, 176.0 Å³ per formula unit, relative energy 82.3 kcal/mol; a = 4.418 Å, c = 9.015 Å
   Mg: 6 O at 2.09–2.42 Å
   Cr: 6 O at 1.97–2.21 Å
   Bi: 6 O at 2.21–2.54 Å
   O: 0 to 2 Cr at 1.97–2.21 Å, 4 to 6 Mg at 2.09–2.42 Å, 0 to 2 Bi at 2.21–2.54 Å
2) Cm, 187.4 Å³ per formula unit, relative energy 0.0 kcal/mol; a = 5.781 Å, b = 5.758 Å, c = 11.292 Å, β = 94.3 °
   Mg: 5 to 6 O at 2.00–2.27 Å
   Cr: 5 O at 2.00–2.08 Å, 1 Bi at 2.69 Å
   Bi: 2 O at 2.19 Å, 1 Cr at 2.69 Å
   O: 1 to 6 Mg at 2.00–2.27 Å, 0 to 2 Cr at 2.00–2.08 Å, 0 to 1 Bi at 2.19 Å